Relaxed crystal structures (computed, machine-learned potential, ±1.2 kcal/mol per atom)

LiMnF3
Space group Pna2_1 (No. 33), 20 atoms in the conventional cell
Cell: a = 8.257 Å, b = 5.242 Å, c = 5.166 Å
Li ×4; neighbours 5 F at 1.84–2.00 Å
Mn ×4; neighbours 6 F at 2.08–2.16 Å
F ×4; neighbours 1 Li at 1.84 Å, 2 Mn at 2.08–2.16 Å
F ×4; neighbours 2 Li at 1.91–1.99 Å, 2 Mn at 2.11–2.14 Å
F ×4; neighbours 2 Li at 1.96–2.00 Å, 2 Mn at 2.13–2.15 Å
Volume 55.9 Å³ per formula unit, formation energy -345 kcal/mol

Sb2O5
Space group C2/c (No. 15), 28 atoms in the conventional cell
Cell: a = 12.584 Å, b = 4.759 Å, c = 5.400 Å, β = 103.89 °
Sb ×8; neighbours 6 O at 1.89–2.09 Å
O ×4; neighbours 2 Sb at 1.91 Å
O ×8; neighbours 2 Sb at 1.89–1.91 Å
O ×8; neighbours 3 Sb at 2.03–2.09 Å
Volume 78.5 Å³ per formula unit, formation energy -243 kcal/mol

CsTb2Cl7
Space group Pnma (No. 62), 40 atoms in the conventional cell
Cell: a = 12.993 Å, b = 6.974 Å, c = 12.698 Å
Cs ×4; neighbours 12 Cl at 3.51–4.05 Å
Tb ×4; neighbours 7 Cl at 2.70–2.79 Å
Tb ×4; neighbours 7 Cl at 2.69–2.73 Å
Cl ×8; neighbours 2 Tb at 2.70–2.72 Å, 2 Cs at 3.63–4.05 Å
Cl ×8; neighbours 2 Tb at 2.69–2.72 Å, 1 Cs at 3.51 Å
Cl ×8; neighbours 2 Tb at 2.70–2.72 Å, 2 Cs at 3.55–3.59 Å
Cl ×4; neighbours 2 Tb at 2.73–2.79 Å, 2 Cs at 3.57 Å
Volume 287.6 Å³ per formula unit, formation energy -604 kcal/mol

C2N3
Space group Cmc2_1 (No. 36), 20 atoms in the conventional cell
Cell: a = 7.524 Å, b = 4.394 Å, c = 3.964 Å
C ×8; neighbours 4 N at 1.44–1.47 Å
N ×8; neighbours 3 C at 1.44–1.47 Å
N ×4; neighbours 2 C at 1.46 Å
Volume 32.8 Å³ per formula unit, formation energy 97 kcal/mol